Isostructural QPd2As2, Q = La, Ce, Pr, Nd, Sm and Eu, I4/mmm (No. 139) (calculated, ±1.2 kcal/mol per atom)

| compound | a (Å) | c (Å) | formation energy from the elements (kcal/mol) |
| --- | --- | --- | --- |
| LaPd2As2 | 4.293 | 10.277 | -117 |
| CePd2As2 | 4.226 | 10.371 | -116 |
| PrPd2As2 | 4.243 | 10.284 | -114 |
| NdPd2As2 | 4.230 | 10.285 | -112 |
| SmPd2As2 | 4.217 | 10.273 | -110 |
| EuPd2As2 | 4.300 | 10.216 | -101 |